Relaxed crystal structures (calculated, ±5 kJ/mol per atom)

### DyEr
Space group P-6m2 (No. 187), 2 atoms in the conventional cell
Cell: a = 3.531 Å, c = 5.608 Å
Dy ×1 at 0.3333 0.6667 0.0000; neighbours 6 Er at 3.47 Å, 6 Dy at 3.53 Å
Er ×1 at 0.0000 0.0000 0.5000; neighbours 6 Dy at 3.47 Å, 6 Er at 3.53 Å
Volume 60.6 Å³ per formula unit, formation energy -1 kJ/mol
Same arrangement of atoms: CeEr, CrIr, PrSm, CoZn

---

### Ir2Ge3Se3
Space group R3 (No. 146), 96 atoms in the conventional cell
Cell: a = 12.214 Å, c = 14.945 Å
Ge ×9 at 0.0961 0.4806 0.6146; neighbours 2 Ir at 2.42–2.44 Å, 1 Ge at 2.44 Å
Ge ×9 at 0.6142 0.8787 0.7350; neighbours 2 Ge at 2.44–2.71 Å, 2 Ir at 2.52 Å
Ge ×9 at 0.8223 0.3435 0.4780; neighbours 2 Ir at 2.42–2.44 Å, 1 Ge at 2.44 Å
Ge ×9 at 0.8240 0.9839 0.8396; neighbours 2 Ge at 2.44–2.71 Å, 2 Ir at 2.50 Å
Ir ×9 at 0.3310 0.1649 0.4183; neighbours 3 Ge at 2.42–2.52 Å, 3 Se at 2.44–2.46 Å
Ir ×3 at 0.0000 0.0000 0.7449; neighbours 3 Se at 2.42 Å, 3 Ge at 2.50 Å
Ir ×9 at 0.6717 0.8341 0.5829; neighbours 3 Ge at 2.42–2.52 Å, 3 Se at 2.42–2.44 Å
Ir ×3 at 0.0000 0.0000 0.2517; neighbours 3 Ge at 2.44 Å, 3 Se at 2.45 Å
Se ×9 at 0.7296 0.7939 0.4355; neighbours 2 Se at 2.43–2.87 Å, 2 Ir at 2.44 Å
Se ×9 at 0.2646 0.2017 0.5639; neighbours 1 Se at 2.39 Å, 2 Ir at 2.44 Å
Se ×9 at 0.1751 0.0185 0.6571; neighbours 2 Se at 2.39–2.87 Å, 2 Ir at 2.42 Å
Se ×9 at 0.8249 0.9825 0.3429; neighbours 1 Se at 2.43 Å, 2 Ir at 2.45 Å
Volume 160.9 Å³ per formula unit, formation energy -76 kJ/mol

---

### Mg3Pr
Space group Fm-3m (No. 225), 16 atoms in the conventional cell
Cell: a = 7.364 Å
Pr ×4 at 0.5000 0.0000 0.5000; neighbours 14 Mg at 3.19–3.68 Å
Mg ×4 at 0.0000 0.5000 0.0000; neighbours 8 Mg at 3.19 Å, 6 Pr at 3.68 Å
Mg ×8 at 0.7500 0.2500 0.2500; neighbours 4 Mg at 3.19 Å, 4 Pr at 3.19 Å
Volume 99.8 Å³ per formula unit, formation energy -55 kJ/mol
Same arrangement of atoms: OsGe3, PuAu3, Na3Pu, CsSr3

---

### Gd2O3
Space group Pn-3m (No. 224), 10 atoms in the conventional cell, origin choice 2
Cell: a = 5.371 Å
Gd ×4 at 0.5000 0.5000 0.0000; neighbours 6 O at 2.33 Å
O ×6 at 0.7500 0.2500 0.7500; neighbours 4 Gd at 2.33 Å
Volume 77.5 Å³ per formula unit, formation energy -1636 kJ/mol
Same arrangement of atoms: Sm2O3, Dy2O3, Y2O3

---

Crystal structures of DyErMn4 (±4 kJ/mol)

1) P-3m1, 107.9 Å³ per formula unit, energy above the lowest 0.0 kJ/mol; a = 5.394 Å, c = 8.565 Å
   Dy (0.667, 0.333, 0.437): 12 Mn at 3.11–3.16 Å, 1 Er at 3.22 Å, 3 Dy at 3.29 Å
   Er (0.333, 0.667, 0.938): 12 Mn at 3.07–3.16 Å, 1 Dy at 3.22 Å, 3 Er at 3.29 Å
   Mn (0.000, 0.000, 0.500): 6 Mn at 2.66 Å, 6 Dy at 3.16 Å
   Mn (0.000, 0.000, 0.000): 6 Mn at 2.64 Å, 6 Er at 3.16 Å
   Mn (0.665, 0.833, 0.248): 6 Mn at 2.64–2.71 Å, 3 Er at 3.07–3.13 Å, 3 Dy at 3.11–3.15 Å

2) F-43m, 108.9 Å³ per formula unit, energy above the lowest 2.3 kJ/mol; a = 7.580 Å
   Dy (0.000, 0.000, 0.000): 12 Mn at 3.14 Å, 4 Er at 3.28 Å
   Er (0.250, 0.250, 0.250): 12 Mn at 3.14 Å, 4 Dy at 3.28 Å
   Mn (0.625, 0.125, 0.125): 6 Mn at 2.67 Å, 3 Er at 3.14 Å, 3 Dy at 3.14 Å

---

EuEr2G4 in Pnma (No. 62): G = O, S and Se (±3 kJ/mol per atom)

compound	a (Å)	b (Å)	c (Å)	G–Er distance (Å)	formation energy from the elements (kJ/mol)
EuEr2O4	9.971	3.374	11.822	2.19	-2500
EuEr2S4	11.808	3.939	14.148	2.65	-1666
EuEr2Se4	12.355	4.092	14.745	2.77	-1527

---

Mixtures of solids and their lowest-energy products at 0 K

ErF3 + MnF4: no products of lower energy found

P2O5 + Au: no products of lower energy found

RuCl3 + UCl6: no products of lower energy found

AgF + MnF2: no products of lower energy found

---

Median bond lengths in relaxed crystals

- Er(III)–F: neighbours 6, average length, median 2.16 Å, average length, middle 80% 2.14–2.16 Å, crystals 5, example Rb2NaErF6
- Er(III)–F: neighbours 8, average length, median 2.26 Å, average length, middle 80% 2.25–2.28 Å, crystals 13, example KEr2F7

---

Mixtures of solids and their lowest-energy products at 0 K

ErF3 + NbF5: no products of lower energy found
SbF5 + Ta ⟶ Sb + TaF5   −5.98 ± 0.14 eV
CaSe + Os: no products of lower energy found
Ho2O3 + IrO2: no products of lower energy found
27 PdTe + 10 Cr ⟶ 5 Cr2Te3 + 3 Pd9Te4   −2.35 ± 1.5 eV
TlF + MoF6: no products of lower energy found